## Crystal structure (calculated, from a machine-learned potential, ±0.05 eV/atom)

Ru2Zn3Sn2
Space group Pnma (No. 62), 28 atoms in the conventional cell
Cell: a = 8.182 Å, b = 4.180 Å, c = 13.566 Å
Zn ×4 at 0.5390 0.7500 0.0392; neighbours 4 Zn at 2.43–2.80 Å, 3 Ru at 2.60–2.79 Å, 1 Sn at 3.20 Å
Zn ×4 at 0.8428 0.7500 0.1282; neighbours 3 Zn at 2.60–2.76 Å, 4 Ru at 2.62–2.66 Å, 5 Sn at 2.87–3.18 Å
Zn ×4 at 0.0887 0.7500 0.2565; neighbours 3 Zn at 2.60–2.80 Å, 4 Ru at 2.61–2.63 Å, 5 Sn at 2.96–3.19 Å
Sn ×4 at 0.6544 0.7500 0.8047; neighbours 4 Ru at 2.58–2.84 Å, 6 Zn at 2.96–3.18 Å
Sn ×4 at 0.1490 0.7500 0.0242; neighbours 4 Ru at 2.68–2.79 Å, 5 Zn at 2.87–3.20 Å, 2 Sn at 3.28 Å
Ru ×4 at 0.9583 0.7500 0.8558; neighbours 5 Sn at 2.58–2.79 Å, 4 Zn at 2.61–2.66 Å, 2 Ru at 3.17–3.21 Å
Ru ×4 at 0.3495 0.7500 0.8683; neighbours 7 Zn at 2.60–2.79 Å, 3 Sn at 2.64–2.84 Å, 2 Ru at 3.17–3.21 Å
Volume 116.0 Å³ per formula unit, formation energy −0.225 eV/atom